# Relaxed crystal structures (computed, ±1.2 kcal/mol per atom)

### Li5TlO4
Space group P4_2/nmc (No. 137), 80 atoms in the conventional cell, origin choice 2
Cell: a = 13.127 Å, c = 4.685 Å
Li ×8 at 0.1206 0.8794 0.2500; neighbours 4 O at 2.00 Å
Li ×16 at 0.1415 0.1099 0.3132; neighbours 4 O at 1.91–2.12 Å
Li ×8 at 0.0109 0.9891 0.7500; neighbours 4 O at 1.91–1.95 Å
Li ×2 at 0.7500 0.2500 0.2500; neighbours 4 O at 1.98 Å
Li ×2 at 0.7500 0.2500 0.7500; neighbours 4 O at 1.85 Å
Li ×4 at 0.7500 0.7500 0.6546; neighbours 4 O at 1.91–1.95 Å
Tl ×8 at 0.4774 0.7500 0.7121; neighbours 4 O at 2.07–2.25 Å
O ×16 at 0.5097 0.6151 0.4723; neighbours 5 Li at 1.91–2.00 Å, 1 Tl at 2.14 Å
O ×8 at 0.3648 0.7500 0.0226; neighbours 4 Li at 1.85–2.01 Å, 1 Tl at 2.07 Å
O ×8 at 0.2500 0.1331 0.5879; neighbours 6 Li at 1.91–2.12 Å, 1 Tl at 2.25 Å
Volume 100.9 Å³ per formula unit, formation energy -415 kcal/mol

### GeP2
Space group Pa-3 (No. 205), 12 atoms in the conventional cell
Cell: a = 5.922 Å
Ge ×4 at 0.5000 0.5000 0.5000; neighbours 6 P at 2.50 Å
P ×8 at 0.8959 0.8959 0.8959; neighbours 1 P at 2.13 Å, 3 Ge at 2.50 Å
Volume 51.9 Å³ per formula unit, formation energy 4 kcal/mol

### MgVBO4
Space group I-4 (No. 82), 14 atoms in the conventional cell
Cell: a = 4.699 Å, c = 6.854 Å
Mg ×2 at 0.0000 0.0000 0.5000; neighbours 4 O at 1.97 Å
V ×2 at 0.5000 0.5000 0.5000; neighbours 4 O at 1.90 Å
B ×2 at 0.0000 0.5000 0.7500; neighbours 4 O at 1.47 Å
O ×8 at 0.8210 0.3086 0.8684; neighbours 1 B at 1.47 Å, 1 V at 1.90 Å, 1 Mg at 1.97 Å
Volume 75.7 Å³ per formula unit, formation energy -431 kcal/mol

### AgMgBiO5
Space group P2_1/c (No. 14), 32 atoms in the conventional cell
Cell: a = 5.536 Å, b = 10.453 Å, c = 9.105 Å, β = 121.79 °
Mg ×4 at 0.4098 0.0615 0.3265; neighbours 6 O at 1.95–2.22 Å
Ag ×4 at 0.8132 0.3769 0.5351; neighbours 5 O at 1.95–2.57 Å
Bi ×4 at 0.9138 0.8988 0.3386; neighbours 6 O at 2.05–2.18 Å
O ×4 at 0.0235 0.9588 0.1649; neighbours 2 Ag at 2.06–2.57 Å, 1 Bi at 2.07 Å, 1 Mg at 2.14 Å
O ×4 at 0.5159 0.9711 0.1667; neighbours 1 Ag at 2.03 Å, 1 Bi at 2.06 Å, 1 Mg at 2.06 Å
O ×4 at 0.8410 0.7931 0.7855; neighbours 1 Mg at 1.95 Å, 1 Ag at 1.95 Å, 1 Bi at 2.05 Å
O ×4 at 0.2261 0.4540 0.9912; neighbours 2 Mg at 2.13–2.22 Å, 2 Bi at 2.14–2.18 Å
O ×4 at 0.2841 0.6960 0.0348; neighbours 1 Ag at 1.98 Å, 1 Mg at 2.05 Å, 1 Bi at 2.13 Å
Volume 112.0 Å³ per formula unit, formation energy -189 kcal/mol